Crystal structures (computed, machine-learned potential, ±0.6 kJ/mol per atom)

S
Space group P2_1/c (No. 14), 104 atoms in the conventional cell
Cell: a = 12.863 Å, b = 12.380 Å, c = 17.454 Å, β = 110.60 °
S ×4 at 0.3621 0.1926 0.2390; neighbours 2 S at 2.01–2.09 Å
S ×4 at 0.5884 0.5477 0.7802; neighbours 2 S at 2.01–2.15 Å
S ×4 at 0.2984 0.3372 0.6131; neighbours 2 S at 2.05–2.09 Å
S ×4 at 0.9448 0.3316 0.7386; neighbours 2 S at 2.06 Å
S ×4 at 0.2343 0.7026 0.1329; neighbours 2 S at 2.06 Å
S ×4 at 0.7402 0.5558 0.7714; neighbours 2 S at 2.01–2.09 Å
S ×4 at 0.7976 0.3656 0.3866; neighbours 2 S at 2.06 Å
S ×4 at 0.9266 0.6502 0.6222; neighbours 2 S at 2.06 Å
S ×4 at 0.7667 0.4035 0.4918; neighbours 2 S at 2.06 Å
S ×4 at 0.4731 0.7900 0.0383; neighbours 2 S at 2.05–2.07 Å
S ×4 at 0.6090 0.9399 0.5878; neighbours 2 S at 2.01–2.15 Å
S ×4 at 0.4883 0.2022 0.7589; neighbours 2 S at 2.01–2.15 Å
S ×4 at 0.9129 0.3715 0.9345; neighbours 2 S at 2.06 Å
S ×4 at 0.6611 0.9901 0.4980; neighbours 2 S at 2.01–2.09 Å
S ×4 at 0.0782 0.4050 0.7213; neighbours 2 S at 2.06–2.07 Å
S ×4 at 0.7161 0.9734 0.1485; neighbours 2 S at 2.06–2.09 Å
S ×4 at 0.0186 0.8311 0.2448; neighbours 2 S at 2.06 Å
S ×4 at 0.9052 0.4012 0.0486; neighbours 2 S at 2.06 Å
S ×4 at 0.6931 0.1962 0.6354; neighbours 2 S at 2.01–2.10 Å
S ×4 at 0.0468 0.1001 0.0966; neighbours 2 S at 2.07 Å
S ×4 at 0.5398 0.2247 0.0819; neighbours 2 S at 2.05–2.10 Å
S ×4 at 0.4011 0.9370 0.0466; neighbours 2 S at 2.06 Å
S ×4 at 0.2380 0.3294 0.3895; neighbours 2 S at 2.06 Å
S ×4 at 0.6636 0.0578 0.6843; neighbours 2 S at 2.01–2.15 Å
S ×4 at 0.8299 0.9501 0.5380; neighbours 2 S at 2.06–2.09 Å
S ×4 at 0.1417 0.2733 0.5806; neighbours 2 S at 2.05 Å
Volume 25.0 Å³ per formula unit, formation energy 2 kJ/mol

S
Space group P-1 (No. 2), 4 atoms in the conventional cell
Cell: a = 4.125 Å, b = 5.023 Å, c = 5.617 Å, α = 89.08 °, β = 86.04 °, γ = 89.41 °
S ×2 at 0.3782 0.8452 0.4112; neighbours 2 S at 1.99–2.15 Å
S ×2 at 0.3771 0.1565 0.9070; neighbours 2 S at 1.99–2.16 Å
Volume 29.0 Å³ per formula unit, formation energy 13 kJ/mol